# Crystal structure (computed, ±0.03 eV per atom)

### Rb2TiCl6
Space group Fm-3m (No. 225), 36 atoms in the conventional cell
Cell: a = 9.808 Å
Rb ×8 at 0.2500 0.2500 0.2500
Ti ×4 at 0.0000 0.5000 0.0000
Cl ×24 at 0.0000 0.2619 0.0000
Volume 235.8 Å³ per formula unit, formation energy -18.68 eV per formula unit
Same arrangement of atoms: Cs2PbBr6, K2WCl6, Rb2SbBr6, K2TeCl6